Relaxed crystal structures (computed, ±1.2 kcal/mol per atom)

### Dy4Zn5Ge6
Space group Cmc2_1 (No. 36), 60 atoms in the conventional cell
Cell: a = 4.196 Å, b = 18.463 Å, c = 15.173 Å
Dy ×4 at 0.5000 0.4816 0.7629; neighbours 8 Ge at 3.00–3.77 Å, 5 Zn at 3.13–3.81 Å, 6 Dy at 3.68–4.20 Å
Dy ×4 at 0.5000 0.3242 0.3173; neighbours 6 Ge at 2.87–2.94 Å, 5 Zn at 3.27–3.45 Å, 6 Dy at 3.68–4.20 Å
Dy ×4 at 0.5000 0.3323 0.9605; neighbours 6 Ge at 2.90–3.00 Å, 7 Zn at 3.29–3.47 Å, 6 Dy at 3.75–4.20 Å
Dy ×4 at 0.5000 0.4670 0.4996; neighbours 8 Ge at 2.99–3.60 Å, 5 Zn at 3.01–3.09 Å, 6 Dy at 3.71–4.20 Å
Zn ×4 at 0.5000 0.1556 0.9907; neighbours 4 Ge at 2.49–2.71 Å, 2 Zn at 3.04 Å, 5 Dy at 3.09–3.39 Å
Zn ×4 at 0.5000 0.1995 0.6389; neighbours 4 Ge at 2.53–2.65 Å, 2 Zn at 2.65–2.74 Å, 4 Dy at 3.45–3.47 Å
Zn ×4 at 0.0000 0.3503 0.7818; neighbours 4 Ge at 2.49–2.71 Å, 5 Dy at 3.22–3.44 Å
Zn ×4 at 0.5000 0.3481 0.6358; neighbours 4 Ge at 2.51–2.61 Å, 3 Zn at 2.74–3.04 Å, 2 Dy at 3.02–3.13 Å
Zn ×4 at 0.5000 0.0643 0.5792; neighbours 4 Ge at 2.48–2.59 Å, 1 Zn at 2.65 Å, 6 Dy at 3.01–3.81 Å
Ge ×4 at 0.5000 0.2721 0.4973; neighbours 4 Zn at 2.49–2.53 Å, 4 Dy at 2.90–3.60 Å
Ge ×4 at 0.5000 0.0691 0.8573; neighbours 1 Ge at 2.50 Å, 1 Zn at 2.58 Å, 6 Dy at 2.94–3.08 Å
Ge ×4 at 0.5000 0.2778 0.7772; neighbours 4 Zn at 2.49–2.55 Å, 4 Dy at 2.88–3.77 Å
Ge ×4 at 0.0000 0.4403 0.9087; neighbours 1 Ge at 2.50 Å, 2 Zn at 2.54–2.59 Å, 6 Dy at 3.00–3.14 Å
Ge ×4 at 0.0000 0.4324 0.6338; neighbours 5 Zn at 2.57–2.71 Å, 4 Dy at 2.99–3.01 Å
Ge ×4 at 0.5000 0.3883 0.1450; neighbours 4 Zn at 2.48–2.65 Å, 4 Dy at 2.87–3.46 Å
Volume 293.9 Å³ per formula unit, formation energy -219 kcal/mol

### DyH3
Space group P-3c1 (No. 165), 24 atoms in the conventional cell
Cell: a = 6.269 Å, c = 6.517 Å
Dy ×6 at 0.6635 0.0000 0.2500; neighbours 11 H at 2.11–2.46 Å
H ×12 at 0.3226 0.9727 0.4082; neighbours 4 Dy at 2.23–2.46 Å
H ×2 at 0.0000 0.0000 0.2500; neighbours 3 Dy at 2.11 Å
H ×4 at 0.6667 0.3333 0.3112; neighbours 3 Dy at 2.12 Å
Volume 37.0 Å³ per formula unit, formation energy -61 kcal/mol
Same arrangement of atoms: TbH3, NdF3, CeF3, NdH3

### DyH3
Space group P6/mmm (No. 191), 4 atoms in the conventional cell
Cell: a = 3.807 Å, c = 4.247 Å
Dy ×1 at 0.0000 0.0000 0.0000; neighbours 8 H at 2.12–2.20 Å
H ×2 at 0.6667 0.3333 0.0000; neighbours 3 Dy at 2.20 Å
H ×1 at 0.0000 0.0000 0.5000; neighbours 2 Dy at 2.12 Å
Volume 53.3 Å³ per formula unit, formation energy -39 kcal/mol
Same arrangement of atoms: Na3N, Li3N

### DyH2
Space group Fm-3m (No. 225), 12 atoms in the conventional cell
Cell: a = 5.144 Å
Dy ×4 at 0.0000 0.5000 0.5000; neighbours 8 H at 2.23 Å
H ×8 at 0.2500 0.2500 0.7500; neighbours 4 Dy at 2.23 Å
Volume 34.0 Å³ per formula unit, formation energy -51 kcal/mol
Same arrangement of atoms: K2Se, SmH2, HoH2, NdO2

### KDyH2S2O9
Space group P2_1/c (No. 14), 60 atoms in the conventional cell
Cell: a = 10.075 Å, b = 8.132 Å, c = 10.239 Å, β = 119.03 °
K ×4 at 0.2061 0.8345 0.6835; neighbours 11 O at 2.68–3.53 Å
Dy ×4 at 0.7453 0.6405 0.4588; neighbours 8 O at 2.29–2.48 Å
H ×4 at 0.3176 0.0153 0.4758; neighbours 1 O at 0.97 Å
H ×4 at 0.4383 0.0506 0.6373; neighbours 1 O at 0.97 Å
S ×4 at 0.4947 0.7938 0.0951; neighbours 4 O at 1.45–1.48 Å
S ×4 at 0.9487 0.6363 0.3164; neighbours 4 O at 1.46–1.48 Å
O ×4 at 0.5563 0.6700 0.2161; neighbours 1 S at 1.48 Å, 1 Dy at 2.29 Å, 1 K at 3.38 Å
O ×4 at 0.4009 0.9053 0.1302; neighbours 1 S at 1.47 Å, 1 Dy at 2.31 Å, 1 K at 3.00 Å
O ×4 at 0.6245 0.6146 0.6006; neighbours 1 S at 1.48 Å, 1 Dy at 2.31 Å, 1 K at 3.05 Å
O ×4 at 0.4057 0.7143 0.9517; neighbours 1 S at 1.45 Å, 1 K at 2.68 Å
O ×4 at 0.9160 0.7077 0.1727; neighbours 1 S at 1.46 Å, 1 Dy at 2.37 Å, 1 K at 2.89 Å
O ×4 at 0.1036 0.5686 0.3853; neighbours 1 S at 1.47 Å, 1 Dy at 2.32 Å, 2 K at 2.83–3.46 Å
O ×4 at 0.9377 0.7626 0.4153; neighbours 1 S at 1.48 Å, 1 Dy at 2.40 Å, 2 K at 2.83–3.53 Å
O ×4 at 0.8382 0.5081 0.2999; neighbours 1 S at 1.47 Å, 1 Dy at 2.48 Å, 1 K at 2.84 Å
O ×4 at 0.3344 0.0774 0.5635; neighbours 2 H at 0.97 Å, 1 Dy at 2.40 Å, 1 K at 2.94 Å
Volume 183.4 Å³ per formula unit, formation energy -736 kcal/mol

### Dy6H40N8O49
Space group P1 (No. 1), 103 atoms in the conventional cell
Cell: a = 9.948 Å, b = 10.025 Å, c = 11.435 Å, α = 110.30 °, β = 95.61 °, γ = 111.97 °
Dy: neighbours 9 O at 2.30–2.57 Å
H: neighbours 1 O at 0.96–1.00 Å
N: neighbours 3 O at 1.22–1.28 Å
O: neighbours 0 to 6 Dy at 2.30–2.57 Å, 0 to 2 H at 0.96–1.00 Å, 0 to 1 N at 1.22–1.28 Å
Volume 957.3 Å³ per formula unit, formation energy -3189 kcal/mol

---

Relaxed crystal structures (±5 kJ/mol per atom)

DyHO2
Space group P6_3mc (No. 186), 8 atoms in the conventional cell
Cell: a = 3.524 Å, c = 9.578 Å
Dy ×2 at 0.0000 0.0000 0.4970; neighbours 6 O at 2.22–2.36 Å
H ×2 at 0.6667 0.3333 0.7261; neighbours 1 O at 0.99 Å
O ×2 at 0.6667 0.3333 0.6227; neighbours 1 H at 0.99 Å, 3 Dy at 2.36 Å
O ×2 at 0.6667 0.3333 0.9042; neighbours 3 Dy at 2.22 Å
Volume 51.5 Å³ per formula unit, formation energy -1080 kJ/mol
Same arrangement of atoms: ScHO2, HoHO2, YHO2

DyH6P3O6
Space group C2/m (No. 12), 64 atoms in the conventional cell
Cell: a = 14.008 Å, b = 5.744 Å, c = 11.985 Å, β = 122.17 °
Dy ×2 at 0.5000 0.5000 0.0000; neighbours 6 O at 2.24 Å
Dy ×2 at 0.5000 0.5000 0.5000; neighbours 6 O at 2.24 Å
P ×4 at 0.3322 0.5000 0.1431; neighbours 2 H at 1.40 Å, 2 O at 1.51 Å
P ×4 at 0.4159 0.0000 0.7804; neighbours 2 H at 1.40 Å, 2 O at 1.51 Å
P ×4 at 0.8118 0.5000 0.4007; neighbours 2 H at 1.40 Å, 2 O at 1.51 Å
H ×8 at 0.7641 0.1927 0.1235; neighbours 1 P at 1.40 Å
H ×4 at 0.3251 0.0000 0.6498; neighbours 1 P at 1.40 Å
H ×4 at 0.5122 0.0000 0.7724; neighbours 1 P at 1.40 Å
H ×4 at 0.7088 0.5000 0.3931; neighbours 1 P at 1.40 Å
H ×4 at 0.7833 0.5000 0.2697; neighbours 1 P at 1.40 Å
O ×4 at 0.3586 0.5000 0.0362; neighbours 1 P at 1.51 Å, 1 Dy at 2.24 Å
O ×4 at 0.4318 0.5000 0.2831; neighbours 1 P at 1.51 Å, 1 Dy at 2.24 Å
O ×8 at 0.8730 0.2764 0.4655; neighbours 1 P at 1.51 Å, 1 Dy at 2.25 Å
O ×8 at 0.4123 0.7771 0.8446; neighbours 1 P at 1.51 Å, 1 Dy at 2.25 Å
Volume 204.1 Å³ per formula unit, formation energy -2543 kJ/mol